# Crystal structure (calculated, ±0.05 eV per atom)

### La3Si2
Space group P4/mbm (No. 127), 10 atoms in the conventional cell
Cell: a = 7.917 Å, c = 4.403 Å
La ×4 at 0.6768 0.8232 0.5000; neighbours 6 Si at 3.20–3.25 Å, 11 La at 3.65–4.40 Å
La ×2 at 0.0000 0.0000 0.0000; neighbours 4 Si at 3.21 Å, 10 La at 3.65–4.40 Å
Si ×4 at 0.3909 0.8909 0.0000; neighbours 1 Si at 2.44 Å, 8 La at 3.20–3.25 Å
Volume 138.0 Å³ per formula unit, formation energy -3.36 eV per formula unit
Same arrangement of atoms: Ce3Si2, Eu3Ag2, Th3Ge2, Pu3Si2